## Mixtures of solids and their lowest-energy products at 0 K (computed)

Cr2Te3 + TiTe2: no products of lower energy found

AlF3 + Zn: no products of lower energy found

GaI3 + SiI4: no products of lower energy found